# PbRe2H6CN2O10 polymorphs (computed, machine-learned potential, ±7 meV/atom)

A) P2_1/c, 268.5 Å³ per formula unit, relative energy 19 meV/atom
   Re: 4 O at 1.71–1.75 Å
   H: 0 to 1 N at 1.01 Å, 0 to 1 O at 0.97 Å
   Pb: 7 O at 2.38–2.86 Å
   C: 1 O at 1.27 Å, 2 N at 1.33–1.34 Å
   N: 2 H at 1.01 Å, 1 C at 1.33–1.34 Å
   O: 0 to 1 Re at 1.71–1.75 Å, 0 to 2 Pb at 2.38–2.86 Å, 0 to 2 H at 0.97 Å, 0 to 1 C at 1.27 Å
B) P2_1/c, 260.7 Å³ per formula unit, relative energy 0 meV/atom
   Re: 4 O at 1.72–1.74 Å
   H: 0 to 1 N at 1.01 Å, 0 to 1 O at 0.97 Å
   Pb: 8 O at 2.50–2.69 Å
   C: 1 O at 1.27 Å, 2 N at 1.33 Å
   N: 2 H at 1.01 Å, 1 C at 1.33 Å
   O: 0 to 1 Re at 1.72–1.74 Å, 0 to 2 Pb at 2.50–2.69 Å, 0 to 1 C at 1.27 Å, 0 to 2 H at 0.97 Å

---

# Crystal structures (±0.05 eV per atom)

NiPb2ReO6
Space group Fm-3m (No. 225), 40 atoms in the conventional cell
Cell: a = 7.877 Å
Re ×4; neighbours 6 O at 1.91 Å
Ni ×4; neighbours 6 O at 2.03 Å
Pb ×8; neighbours 12 O at 2.79 Å
O ×24; neighbours 1 Re at 1.91 Å, 1 Ni at 2.03 Å, 4 Pb at 2.79 Å
Volume 122.2 Å³ per formula unit, formation energy -12.98 eV per formula unit

---

Pb5Hf4TiO15
Space group P1 (No. 1), 50 atoms in the conventional cell
Cell: a = 5.824 Å, b = 10.000 Å, c = 12.934 Å, α = 75.12 °, β = 77.49 °, γ = 73.47 °
Hf ×1; neighbours 6 O at 2.02–2.15 Å
Hf ×1; neighbours 6 O at 1.99–2.25 Å
Hf ×1; neighbours 6 O at 2.00–2.20 Å
Hf ×1; neighbours 6 O at 2.02–2.20 Å
Hf ×1; neighbours 6 O at 2.00–2.21 Å
Hf ×1; neighbours 6 O at 2.01–2.21 Å
Hf ×1; neighbours 6 O at 2.03–2.14 Å
Hf ×1; neighbours 6 O at 1.99–2.25 Å
Ti ×1; neighbours 6 O at 1.86–2.13 Å
Ti ×1; neighbours 6 O at 1.86–2.14 Å
Pb ×1; neighbours 7 O at 2.43–3.00 Å
Pb ×1; neighbours 8 O at 2.40–3.06 Å
Pb ×1; neighbours 8 O at 2.42–3.02 Å
Pb ×1; neighbours 8 O at 2.41–3.04 Å
Pb ×1; neighbours 7 O at 2.42–2.96 Å
Pb ×1; neighbours 8 O at 2.42–3.05 Å
Pb ×1; neighbours 8 O at 2.41–3.08 Å
Pb ×1; neighbours 8 O at 2.44–2.99 Å
Pb ×1; neighbours 8 O at 2.39–3.06 Å
Pb ×1; neighbours 8 O at 2.40–3.02 Å
O ×1; neighbours 2 Hf at 2.02–2.12 Å, 2 Pb at 2.46–2.74 Å
O ×1; neighbours 1 Ti at 1.89 Å, 1 Hf at 2.21 Å, 3 Pb at 2.42–3.06 Å
O ×1; neighbours 2 Hf at 2.02–2.11 Å, 3 Pb at 2.45–3.02 Å
O ×1; neighbours 1 Hf at 2.06 Å, 1 Ti at 2.11 Å, 3 Pb at 2.40–3.05 Å
O ×1; neighbours 2 Hf at 2.00–2.13 Å, 3 Pb at 2.48–3.08 Å
O ×1; neighbours 2 Hf at 2.02–2.13 Å, 2 Pb at 2.47–2.77 Å
O ×1; neighbours 1 Ti at 1.89 Å, 1 Hf at 2.21 Å, 2 Pb at 2.43–2.75 Å
O ×1; neighbours 1 Hf at 2.04 Å, 1 Ti at 2.10 Å, 3 Pb at 2.41–2.90 Å
O ×1; neighbours 2 Hf at 2.02–2.14 Å, 3 Pb at 2.42–2.99 Å
O ×1; neighbours 2 Hf at 2.03–2.10 Å, 3 Pb at 2.41–3.04 Å
O ×1; neighbours 2 Hf at 2.02–2.13 Å, 2 Pb at 2.44–2.84 Å
O ×1; neighbours 1 Ti at 1.86 Å, 1 Hf at 2.25 Å, 3 Pb at 2.47–2.97 Å
O ×1; neighbours 2 Hf at 2.03–2.12 Å, 3 Pb at 2.42–3.01 Å
O ×1; neighbours 2 Hf at 1.99–2.12 Å, 2 Pb at 2.52–2.76 Å
O ×1; neighbours 1 Hf at 2.04 Å, 1 Ti at 2.14 Å, 3 Pb at 2.42–2.95 Å
O ×1; neighbours 1 Ti at 1.88 Å, 1 Hf at 2.20 Å, 3 Pb at 2.44–3.01 Å
O ×1; neighbours 1 Hf at 2.04 Å, 1 Ti at 2.10 Å, 3 Pb at 2.42–3.00 Å
O ×1; neighbours 2 Hf at 2.02–2.15 Å, 2 Pb at 2.40–2.71 Å
O ×1; neighbours 2 Hf at 2.02–2.11 Å, 2 Pb at 2.43–2.78 Å
O ×1; neighbours 2 Hf at 2.01–2.11 Å, 3 Pb at 2.50–3.04 Å
O ×1; neighbours 2 Hf at 1.99–2.12 Å, 3 Pb at 2.52–3.04 Å
O ×1; neighbours 1 Hf at 2.04 Å, 1 Ti at 2.13 Å, 3 Pb at 2.41–2.93 Å
O ×1; neighbours 2 Hf at 2.02–2.13 Å, 2 Pb at 2.44–2.85 Å
O ×1; neighbours 1 Ti at 1.86 Å, 1 Hf at 2.25 Å, 3 Pb at 2.49–3.06 Å
O ×1; neighbours 2 Hf at 2.03–2.13 Å, 2 Pb at 2.41–2.74 Å
O ×1; neighbours 2 Hf at 2.03–2.13 Å, 2 Pb at 2.44–2.74 Å
O ×1; neighbours 1 Hf at 2.04 Å, 1 Ti at 2.11 Å, 3 Pb at 2.39–2.85 Å
O ×1; neighbours 2 Hf at 2.00–2.13 Å, 2 Pb at 2.49–2.80 Å
O ×1; neighbours 2 Hf at 2.03–2.11 Å, 3 Pb at 2.42–3.02 Å
O ×1; neighbours 1 Ti at 1.88 Å, 1 Hf at 2.20 Å, 2 Pb at 2.41–2.82 Å
Volume 344.8 Å³ per formula unit, formation energy -67.03 eV per formula unit

---

Sr2Cu2US5
Space group C2/m (No. 12), 20 atoms in the conventional cell
Cell: a = 13.018 Å, b = 3.974 Å, c = 9.245 Å, β = 116.58 °
Sr ×4; neighbours 8 S at 2.94–3.56 Å
U ×2; neighbours 6 S at 2.67–2.75 Å
Cu ×4; neighbours 4 S at 2.31–2.37 Å
S ×4; neighbours 2 Cu at 2.35 Å, 1 U at 2.67 Å, 3 Sr at 3.00–3.56 Å
S ×4; neighbours 1 Cu at 2.37 Å, 2 U at 2.75 Å, 3 Sr at 3.22–3.27 Å
S ×2; neighbours 2 Cu at 2.31 Å, 4 Sr at 2.94 Å
Volume 213.9 Å³ per formula unit, formation energy -16.89 eV per formula unit

---

SrMg14Ni
Space group Amm2 (No. 38), 32 atoms in the conventional cell
Cell: a = 10.289 Å, b = 6.191 Å, c = 11.683 Å
Sr ×2; neighbours 2 Ni at 3.16 Å, 14 Mg at 3.23–3.97 Å
Mg ×2; neighbours 12 Mg at 3.10–3.43 Å
Mg ×2; neighbours 12 Mg at 3.10–3.37 Å
Mg ×4; neighbours 1 Ni at 2.68 Å, 8 Mg at 2.94–3.38 Å, 2 Sr at 3.31 Å
Mg ×4; neighbours 10 Mg at 3.02–3.37 Å
Mg ×8; neighbours 9 Mg at 3.02–3.42 Å, 1 Ni at 3.09 Å, 1 Sr at 3.33 Å
Mg ×4; neighbours 1 Ni at 2.88 Å, 7 Mg at 3.10–3.43 Å, 2 Sr at 3.97 Å
Mg ×4; neighbours 11 Mg at 3.02–3.42 Å, 1 Sr at 3.23 Å
Ni ×2; neighbours 8 Mg at 2.68–3.09 Å, 2 Sr at 3.16 Å
Volume 372.1 Å³ per formula unit, formation energy 0.94 eV per formula unit

---

FeHO2
Space group C2/m (No. 12), 32 atoms in the conventional cell
Cell: a = 14.667 Å, b = 3.021 Å, c = 10.341 Å, β = 134.59 °
Fe ×4; neighbours 6 O at 1.91–2.13 Å
Fe ×4; neighbours 6 O at 1.91–2.13 Å
H ×4; neighbours 1 O at 0.96 Å
H ×4; neighbours 1 O at 0.96 Å
O ×4; neighbours 1 H at 0.96 Å, 3 Fe at 2.11–2.13 Å
O ×4; neighbours 1 H at 0.96 Å, 3 Fe at 2.11–2.13 Å
O ×4; neighbours 3 Fe at 1.91 Å
O ×4; neighbours 3 Fe at 1.91 Å
Volume 40.8 Å³ per formula unit, formation energy -5.78 eV per formula unit

---

TlY3F10
Space group P6_3mc (No. 186), 56 atoms in the conventional cell
Cell: a = 8.165 Å, c = 13.331 Å
Y ×6; neighbours 8 F at 2.20–2.35 Å
Y ×6; neighbours 8 F at 2.19–2.36 Å
Tl ×2; neighbours 4 F at 2.81–2.82 Å
Tl ×2; neighbours 3 F at 2.77 Å
F ×6; neighbours 3 Y at 2.35 Å, 1 Tl at 2.77 Å
F ×2; neighbours 3 Y at 2.35 Å, 1 Tl at 2.81 Å
F ×2; neighbours 3 Y at 2.34 Å
F ×6; neighbours 2 Y at 2.20 Å
F ×6; neighbours 2 Y at 2.20 Å
F ×12; neighbours 2 Y at 2.19 Å
F ×6; neighbours 3 Y at 2.33 Å, 1 Tl at 2.82 Å
Volume 192.4 Å³ per formula unit, formation energy -57.53 eV per formula unit

---

# Crystal structures (±0.03 eV per atom)

### Pb6Re6O19
Space group Pnn2 (No. 34), 62 atoms in the conventional cell
Cell: a = 9.277 Å, b = 9.277 Å, c = 9.278 Å
Re ×2 at 0.0000 0.0000 0.8802; neighbours 6 O at 1.98–2.01 Å, 1 Re at 2.43 Å
Re ×4 at 0.5006 0.6309 0.7497; neighbours 6 O at 1.98–2.00 Å, 1 Re at 2.43 Å
Re ×4 at 0.6309 0.0009 0.7504; neighbours 6 O at 1.98–2.01 Å, 1 Re at 2.43 Å
Re ×2 at 0.0000 0.0000 0.6183; neighbours 6 O at 1.98–2.00 Å, 1 Re at 2.43 Å
Pb ×4 at 0.8544 0.3550 0.8995; neighbours 7 O at 2.34–2.72 Å
Pb ×4 at 0.8536 0.6470 0.6076; neighbours 7 O at 2.35–2.71 Å
Pb ×4 at 0.7574 0.2585 0.5081; neighbours 6 O at 2.50–2.54 Å
O ×4 at 0.5001 0.6468 0.9627; neighbours 2 Re at 1.98 Å, 2 Pb at 2.51–2.70 Å
O ×2 at 0.5000 0.0000 0.9224; neighbours 2 Re at 2.01 Å, 2 Pb at 2.58 Å
O ×4 at 0.7871 0.0008 0.8969; neighbours 2 Re at 1.98 Å, 2 Pb at 2.51–2.71 Å
O ×4 at 0.3536 0.7864 0.7497; neighbours 2 Re at 1.98 Å, 2 Pb at 2.50–2.72 Å
O ×2 at 0.0000 0.5000 0.7526; neighbours 4 Pb at 2.34 Å
O ×4 at 0.9999 0.8282 0.7490; neighbours 2 Re at 2.00 Å, 2 Pb at 2.53–2.58 Å
O ×4 at 0.6719 0.4992 0.7488; neighbours 2 Re at 2.00 Å, 2 Pb at 2.54–2.57 Å
O ×4 at 0.3510 0.2134 0.7524; neighbours 2 Re at 2.00 Å, 2 Pb at 2.54–2.66 Å
O ×4 at 0.2140 0.9964 0.6016; neighbours 2 Re at 1.99 Å, 2 Pb at 2.53–2.67 Å
O ×2 at 0.5000 0.0000 0.5787; neighbours 2 Re at 2.00 Å, 2 Pb at 2.53 Å
O ×4 at 0.4973 0.6486 0.5358; neighbours 2 Re at 1.99 Å, 2 Pb at 2.53–2.68 Å
Volume 399.3 Å³ per formula unit, formation energy -43.89 eV per formula unit

---

### Pb3Re3O10
Space group I-4m2 (No. 119), 128 atoms in the conventional cell
Cell: a = 7.347 Å, c = 31.353 Å
Re ×8 at 0.7523 0.5000 0.7073; neighbours 6 O at 1.89–2.04 Å
Re ×8 at 0.0000 0.7492 0.4585; neighbours 6 O at 1.90–2.03 Å
Re ×8 at 0.2487 0.5000 0.3747; neighbours 6 O at 1.88–2.01 Å
Pb ×8 at 0.0000 0.2430 0.2866; neighbours 7 O at 2.17–3.00 Å
Pb ×8 at 0.0000 0.2465 0.6214; neighbours 8 O at 2.43–2.87 Å
Pb ×8 at 0.5000 0.7354 0.4585; neighbours 7 O at 2.16–2.87 Å
O ×16 at 0.6830 0.3150 0.6668; neighbours 2 Re at 1.93 Å, 2 Pb at 2.77–2.79 Å
O ×4 at 0.0000 0.5000 0.5719; neighbours 4 Pb at 2.16–2.43 Å
O ×8 at 0.8173 0.8173 0.5000; neighbours 2 Re at 1.93 Å, 2 Pb at 2.74 Å
O ×4 at 0.0000 0.0000 0.5686; neighbours 2 Re at 2.03 Å, 2 Pb at 2.45 Å
O ×16 at 0.2048 0.2998 0.4173; neighbours 2 Re at 2.01 Å, 2 Pb at 2.53 Å
O ×4 at 0.5000 0.5000 0.3995; neighbours 2 Re at 2.00 Å, 2 Pb at 2.53 Å
O ×4 at 0.0000 0.5000 0.4743; neighbours 2 Re at 1.90 Å, 2 Pb at 2.87 Å
O ×4 at 0.0000 0.5000 0.3609; neighbours 2 Re at 1.88 Å, 2 Pb at 3.00 Å
O ×4 at 0.5000 0.5000 0.2657; neighbours 2 Re at 2.04 Å, 2 Pb at 2.42 Å
O ×8 at 0.8029 0.3029 0.7500; neighbours 2 Re at 2.01 Å, 2 Pb at 2.53 Å
O ×4 at 0.0000 0.0000 0.3259; neighbours 4 Pb at 2.17–2.45 Å
O ×4 at 0.5000 0.0000 0.3089; neighbours 2 Re at 1.89 Å, 2 Pb at 2.87 Å
Volume 211.5 Å³ per formula unit, formation energy -22.68 eV per formula unit